## Crystal structure (calculated, from a machine-learned potential, ±5 kJ/mol per atom)

### Nd12Co6In
Space group Im-3 (No. 204), 38 atoms in the conventional cell
Cell: a = 9.858 Å
Nd ×24 at 0.6938 0.8026 0.5000; neighbours 4 Co at 2.71–3.54 Å, 1 In at 3.54 Å, 10 Nd at 3.59–3.89 Å
In ×2 at 0.5000 0.5000 0.5000; neighbours 12 Nd at 3.54 Å
Co ×12 at 0.5000 0.0000 0.6151; neighbours 1 Co at 2.27 Å, 8 Nd at 2.71–3.54 Å
Volume 479.0 Å³ per formula unit, formation energy −311 kJ/mol